Polymorphs of ZnB2N4F8 (computed, from a machine-learned potential, ±10 kJ/mol)

a) P1, 203.2 Å³ per formula unit, energy above the lowest 80.4 kJ/mol
   Zn: 2 F at 2.03–2.09 Å, 3 N at 2.07–2.35 Å
   B: 3 to 4 F at 1.30–1.44 Å
   N: 1 N at 1.10–1.24 Å, 0 to 2 Zn at 2.07–2.35 Å, 0 to 1 F at 1.38 Å
   F: 0 to 1 B at 1.30–1.44 Å, 0 to 1 Zn at 2.03–2.09 Å, 0 to 1 N at 1.38 Å
b) P1, 223.1 Å³ per formula unit, energy above the lowest 0.0 kJ/mol
   Zn: 4 F at 1.94–2.14 Å, 2 N at 2.04–2.24 Å
   B: 3 to 4 F at 1.34–1.47 Å, 0 to 1 N at 1.58 Å
   N: 1 N at 1.10–1.24 Å, 0 to 1 F at 1.38 Å, 0 to 1 B at 1.58 Å, 0 to 1 Zn at 2.04–2.24 Å
   F: 0 to 1 N at 1.38 Å, 0 to 1 B at 1.34–1.47 Å, 0 to 1 Zn at 1.94–2.14 Å